# Mixtures of solids and their lowest-energy products at 0 K (calculated)

2 H2S + Mo → 2 H2 + MoS2   −40 ± 9 kcal/mol
B2O3 + As2O3: no products of lower energy found

3 H2S + 2 Pm = 3 H2 + Pm2S3
Formation energies (kcal/mol): H2S -13.2213; Pm 0.0000; H2 0.0000; Pm2S3 -272.1571.
ΔE = 3×(0.0000) + 1×(-272.1571) − 3×(-13.2213) − 2×(0.0000) ≈ -232 ± 13 kcal/mol

ThO2 + Tl: no products of lower energy found

3 PbO2 + 4 Sm = 3 Pb + 2 Sm2O3
Formation energies (kcal/mol): PbO2 -64.9; Sm 0.0; Pb 0.0; Sm2O3 -434.5.
ΔE = 3×(0.0) + 2×(-434.5) − 3×(-64.9) − 4×(0.0) ≈ -674 ± 6 kcal/mol

Ga2S3 + US3: no products of lower energy found

PdS2 + Th = Pd + ThS2
Formation energies (kcal/mol): PdS2 -22.5; Th 0.0; Pd 0.0; ThS2 -159.5.
ΔE = 1×(0.0) + 1×(-159.5) − 1×(-22.5) − 1×(0.0) ≈ -137 ± 8 kcal/mol

WO3 + P2O5 = WP2O8
Formation energies (kcal/mol): WO3 -203; P2O5 -364; WP2O8 -584.
ΔE = 1×(-584) − 1×(-203) − 1×(-364) = -17 ± 4 kcal/mol

PtI4 + BeI2: no products of lower energy found

CO2 + IrO2: no products of lower energy found

2 H2S + Th -> 2 H2 + ThS2
Formation energies (kJ/mol): H2S -55; Th 0; H2 0; ThS2 -667.
ΔE = 2×(0) + 1×(-667) − 2×(-55) − 1×(0) = -557 ± 60 kJ/mol

Al2Se3 + 2 Pm -> 2 Al + Pm2Se3
Formation energies (kJ/mol): Al2Se3 -508; Pm 0; Al 0; Pm2Se3 -1078.
ΔE = 2×(0) + 1×(-1078) − 1×(-508) − 2×(0) = -570 ± 30 kJ/mol

FeF2 + YbF3: no products of lower energy found

2 NaCl + Ba -> 2 Na + BaCl2
Formation energies (kJ/mol): NaCl -413; Ba 0; Na 0; BaCl2 -865.
ΔE = 2×(0) + 1×(-865) − 2×(-413) − 1×(0) = -39 ± 10 kJ/mol

MgTe + 3 Zr -> Mg + Zr3Te
Formation energies (kJ/mol): MgTe -207.5; Zr 0.0; Mg 0.0; Zr3Te -241.2.
ΔE = 1×(0.0) + 1×(-241.2) − 1×(-207.5) − 3×(0.0) ≈ -34 ± 18 kJ/mol

MgO + Pu: no products of lower energy found